Relaxed crystal structures (calculated, ±0.05 eV per atom)

LuBiTe3
Space group R3m (No. 160), 15 atoms in the conventional cell
Cell: a = 4.295 Å, c = 30.673 Å
Lu ×3 at 0.6667 0.3333 0.7323; neighbours 6 Te at 2.95–3.08 Å, 6 Lu at 4.29 Å
Bi ×3 at 0.6667 0.3333 0.9330; neighbours 6 Te at 3.01–3.34 Å
Te ×3 at 0.3333 0.6667 0.6727; neighbours 3 Lu at 3.08 Å, 3 Bi at 3.34 Å
Te ×3 at 0.3333 0.6667 0.8773; neighbours 3 Bi at 3.01 Å
Te ×3 at 0.0000 0.0000 0.7845; neighbours 3 Lu at 2.95 Å
Volume 163.3 Å³ per formula unit, formation energy -4.25 eV per formula unit
Same arrangement of atoms: TbBiTe3, TmBiTe3, DySbTe3, SmBiTe3

Mg149Bi
Space group P-6m2 (No. 187), 150 atoms in the conventional cell
Cell: a = 15.903 Å, c = 15.565 Å
Mg ×6 at 0.4642 0.3347 0.5000; neighbours 11 Mg at 3.15–3.26 Å, 1 Bi at 3.23 Å
Mg ×3 at 0.4664 0.5336 0.5000; neighbours 12 Mg at 3.15–3.19 Å
Mg ×3 at 0.2669 0.5337 0.5000; neighbours 12 Mg at 3.17 Å
Mg ×3 at 0.8662 0.7325 0.5000; neighbours 12 Mg at 3.16–3.19 Å
Mg ×6 at 0.6667 0.7346 0.5000; neighbours 12 Mg at 3.14–3.19 Å
Mg ×3 at 0.0666 0.9334 0.5000; neighbours 12 Mg at 3.17–3.19 Å
Mg ×12 at 0.1335 0.4666 0.6666; neighbours 12 Mg at 3.17 Å
Mg ×2 at 0.3333 0.6667 0.6667; neighbours 12 Mg at 3.18 Å
Mg ×6 at 0.9332 0.8664 0.6664; neighbours 12 Mg at 3.18 Å
Mg ×12 at 0.7330 0.6664 0.6665; neighbours 12 Mg at 3.16–3.19 Å
Mg ×6 at 0.1333 0.8667 0.6668; neighbours 12 Mg at 3.17 Å
Mg ×6 at 0.9338 0.4669 0.6672; neighbours 12 Mg at 3.17–3.19 Å
Mg ×6 at 0.7343 0.4686 0.6695; neighbours 11 Mg at 3.15–3.24 Å, 1 Bi at 3.23 Å
Mg ×6 at 0.8665 0.7330 0.8330; neighbours 12 Mg at 3.18 Å
Mg ×6 at 0.4665 0.5335 0.8332; neighbours 12 Mg at 3.17 Å
Mg ×6 at 0.2667 0.5333 0.8333; neighbours 12 Mg at 3.18 Å
Mg ×12 at 0.0668 0.3333 0.8334; neighbours 12 Mg at 3.18 Å
Mg ×6 at 0.0667 0.9333 0.8331; neighbours 12 Mg at 3.17 Å
Mg ×2 at 0.6667 0.3333 0.8332; neighbours 12 Mg at 3.16–3.19 Å
Mg ×12 at 0.4664 0.3335 0.8343; neighbours 12 Mg at 3.15–3.19 Å
Mg ×6 at 0.1333 0.4665 0.0000; neighbours 12 Mg at 3.18 Å
Mg ×3 at 0.7333 0.4666 0.0000; neighbours 12 Mg at 3.17–3.19 Å
Mg ×3 at 0.9337 0.4669 0.0000; neighbours 12 Mg at 3.17–3.19 Å
Mg ×1 at 0.3333 0.6667 0.0000; neighbours 12 Mg at 3.18 Å
Mg ×6 at 0.7335 0.6670 0.0000; neighbours 12 Mg at 3.17–3.19 Å
Mg ×3 at 0.1332 0.8668 0.0000; neighbours 12 Mg at 3.18 Å
Mg ×3 at 0.9334 0.8667 0.0000; neighbours 12 Mg at 3.18 Å
Bi ×1 at 0.6667 0.3333 0.5000; neighbours 12 Mg at 3.23 Å
Volume 3409.3 Å³ per formula unit, formation energy -0.27 eV per formula unit
Same arrangement of atoms: Mg149Te, Mg149Lu, Mg149Eu, Mg149Y